## Relaxed crystal structure (calculated, ±0.03 eV/atom)

NaNd2Se3
Space group Immm (No. 71), 12 atoms in the conventional cell
Cell: a = 4.163 Å, b = 5.886 Å, c = 12.625 Å
Na ×2 at 0.0000 0.5000 0.5000; neighbours 6 Se at 2.94–2.98 Å
Nd ×4 at 0.5000 0.0000 0.6641; neighbours 6 Se at 2.94–2.96 Å
Se ×4 at 0.0000 0.0000 0.8306; neighbours 4 Nd at 2.94 Å, 2 Na at 2.98 Å
Se ×2 at 0.0000 0.0000 0.5000; neighbours 4 Nd at 2.94 Å, 2 Na at 2.94 Å
Volume 154.7 Å³ per formula unit, formation energy -2.010 eV/atom